Relaxed crystal structures (computed, machine-learned potential, ±0.05 eV/atom)

### MnTiO3
Space group R-3 (No. 148), 30 atoms in the conventional cell
Cell: a = 5.123 Å, c = 14.207 Å
Ti ×6 at 0.6667 0.3333 0.1862
Mn ×6 at 0.3333 0.6667 0.3071
O ×18 at 0.9549 0.6518 0.0891
Volume 53.8 Å³ per formula unit, formation energy -2.862 eV/atom
Same arrangement of atoms: CoZrO3, CdTiO3, SrZrO3, CuVO3

### RbSO4F
Space group P-1 (No. 2), 14 atoms in the conventional cell
Cell: a = 5.425 Å, b = 5.504 Å, c = 7.441 Å, α = 100.46 °, β = 105.81 °, γ = 93.67 °
Rb ×2 at 0.1064 0.3424 0.2393
S ×2 at 0.3853 0.2230 0.7893
O ×2 at 0.1648 0.1761 0.8554
O ×2 at 0.6555 0.6250 0.3520
O ×2 at 0.3666 0.7277 0.0705
O ×2 at 0.5650 0.0550 0.3198
F ×2 at 0.7931 0.1460 0.4777
Volume 104.4 Å³ per formula unit, formation energy -1.485 eV/atom

### CsGaSe3
Space group P2_1/c (No. 14), 20 atoms in the conventional cell
Cell: a = 7.599 Å, b = 12.835 Å, c = 6.671 Å, β = 106.26 °
Cs ×4 at 0.7557 0.4196 0.2917
Ga ×4 at 0.3189 0.2725 0.3542
Se ×4 at 0.2075 0.0742 0.6487
Se ×4 at 0.4989 0.6698 0.3130
Se ×4 at 0.0473 0.1754 0.3579
Volume 156.2 Å³ per formula unit, formation energy -0.967 eV/atom

### Hf3Ni7
Space group P-1 (No. 2), 20 atoms in the conventional cell
Cell: a = 6.480 Å, b = 6.566 Å, c = 7.592 Å, α = 102.95 °, β = 104.63 °, γ = 112.78 °
Hf ×2 at 0.5006 0.7271 0.8670
Hf ×2 at 0.9022 0.5452 0.7788
Hf ×2 at 0.8442 0.9765 0.6252
Ni ×1 at 0.5000 0.5000 0.5000
Ni ×1 at 0.0000 0.0000 0.0000
Ni ×2 at 0.7700 0.0627 0.2145
Ni ×2 at 0.6178 0.1764 0.4576
Ni ×2 at 0.4444 0.2987 0.7339
Ni ×2 at 0.1835 0.3604 0.9074
Ni ×2 at 0.1056 0.3833 0.5587
Ni ×2 at 0.2806 0.8274 0.1086
Volume 134.4 Å³ per formula unit, formation energy -0.501 eV/atom

### Mg16ReAl12
Space group R3m (No. 160), 87 atoms in the conventional cell
Cell: a = 14.399 Å, c = 9.370 Å
Mg ×9 at 0.9060 0.4530 0.4456
Mg ×9 at 0.5052 0.7526 0.1829
Mg ×3 at 0.3333 0.6667 0.6787
Mg ×9 at 0.0648 0.5324 0.2141
Mg ×18 at 0.6910 0.7088 0.3021
Al ×9 at 0.2054 0.6027 0.9491
Al ×9 at 0.7392 0.8696 0.0598
Al ×18 at 0.5146 0.6667 0.4818
Re ×3 at 0.3333 0.6667 0.3964
Volume 560.8 Å³ per formula unit, formation energy 0.010 eV/atom
Same arrangement of atoms: Mg16NiAl12, Mg16TcAl12, Mg16CoAl12, Mg16RhAl12

### Li4Mn3SbO8
Space group C2/c (No. 15), 64 atoms in the conventional cell
Cell: a = 10.230 Å, b = 6.177 Å, c = 10.529 Å, β = 108.70 °
Li ×4 at 0.2500 0.7500 0.0000
Li ×8 at 0.2414 0.9777 0.7351
Li ×4 at 0.2500 0.7500 0.5000
Mn ×4 at 0.0000 0.7482 0.7500
Mn ×4 at 0.0000 0.0000 0.5000
Mn ×4 at 0.0000 0.5000 0.5000
Sb ×4 at 0.0000 0.7491 0.2500
O ×8 at 0.3934 0.7221 0.3923
O ×8 at 0.8862 0.0215 0.6292
O ×8 at 0.8823 0.5198 0.1365
O ×8 at 0.3765 0.7487 0.8631
Volume 157.5 Å³ per formula unit, formation energy -2.084 eV/atom

### Er2AgIn
Space group Fm-3m (No. 225), 16 atoms in the conventional cell
Cell: a = 7.277 Å
Er ×8 at 0.2500 0.2500 0.7500
In ×4 at 0.5000 0.0000 0.5000
Ag ×4 at 0.5000 0.0000 0.0000
Volume 96.3 Å³ per formula unit, formation energy -0.453 eV/atom
Same arrangement of atoms: MgEr2Ga, Gd2ZnHg, Yb2PdCu

### SI3O10
Space group Pna2_1 (No. 33), 112 atoms in the conventional cell
Cell: a = 8.738 Å, b = 20.368 Å, c = 9.729 Å
S ×4 at 0.2865 0.2530 0.1808
S ×4 at 0.4475 0.2296 0.6815
I ×4 at 0.2462 0.5004 0.6711
I ×4 at 0.2530 0.4937 0.1698
I ×4 at 0.1180 0.6065 0.9277
I ×4 at 0.6164 0.6135 0.9214
I ×4 at 0.2607 0.6226 0.4134
I ×4 at 0.2191 0.3709 0.9235
O ×4 at 0.3199 0.6030 0.9265
O ×4 at 0.0772 0.5410 0.0534
O ×4 at 0.0787 0.5540 0.7744
O ×4 at 0.5745 0.5520 0.7856
O ×4 at 0.8190 0.6128 0.9201
O ×4 at 0.5805 0.5580 0.0667
O ×4 at 0.3251 0.4435 0.9918
O ×4 at 0.1662 0.4098 0.7590
O ×4 at 0.3181 0.5886 0.5850
O ×4 at 0.1800 0.5437 0.3497
O ×4 at 0.9535 0.6199 0.5158
O ×4 at 0.5585 0.3770 0.8340
O ×4 at 0.3399 0.3208 0.1767
O ×4 at 0.4084 0.2052 0.2185
O ×4 at 0.2075 0.2363 0.0548
O ×4 at 0.1956 0.2394 0.3086
O ×4 at 0.3540 0.1701 0.6645
O ×4 at 0.5387 0.2426 0.5536
O ×4 at 0.5373 0.2270 0.8053
O ×4 at 0.3545 0.2903 0.6672
Volume 216.4 Å³ per formula unit, formation energy -0.460 eV/atom